# Reaction energies between solids at 0 K (calculated, machine-learned potential)

PtF4 + ZnF2 = ZnPtF6   -16 ± 1.3 kcal/mol
3 Bi2S3 + Ag2S = 2 AgBi3S5   0 ± 9 kcal/mol
7 Si3N4 + Sr3N2 = 3 SrSi7N10   -97 ± 30 kcal/mol
Sb2S3 + 3 Ag2S = 2 Ag3SbS3   -9 ± 7 kcal/mol

---

# Lowest-energy products of mixtures of solids, 0 K

PtF4 + 4 Li ⟶ Pt + 4 LiF   -1875 ± 17 kJ/mol
Li3N + HoN: no products of lower energy found
EuTe + Mo: no products of lower energy found
3 BeBr2 + 2 Y ⟶ 3 Be + 2 YBr3   -605 ± 20 kJ/mol
3 WS2 + 4 Lu ⟶ 3 W + 2 Lu2S3   -1478 ± 40 kJ/mol
3 Hg2I2 + 2 Al ⟶ 6 Hg + 2 AlI3   -261 ± 30 kJ/mol
WBr4 + 2 Cd ⟶ W + 2 CdBr2   -361 ± 13 kJ/mol
AlCl3 + WCl4: no products of lower energy found

---

PtF4 + LuF3 -> LuPtF7
Formation energies (kJ/mol): PtF4 -605; LuF3 -1683; LuPtF7 -2356.
ΔE = 1×(-2356) − 1×(-605) − 1×(-1683) = -68 ± 6 kJ/mol

2 LuBr3 + 3 Sr -> 2 Lu + 3 SrBr2
Formation energies (kJ/mol): LuBr3 -768; Sr 0; Lu 0; SrBr2 -710.
ΔE = 2×(0) + 3×(-710) − 2×(-768) − 3×(0) = -594 ± 20 kJ/mol

ZrI4 + BeI2: no products of lower energy found

ScCl3 + AcCl3: no products of lower energy found

Ce2Se3 + ZrSe2 -> Ce2ZrSe5
Formation energies (kJ/mol): Ce2Se3 -1085.3; ZrSe2 -440.3; Ce2ZrSe5 -1564.5.
ΔE = 1×(-1564.5) − 1×(-1085.3) − 1×(-440.3) ≈ -39 ± 20 kJ/mol

GdN + P3N5: no products of lower energy found

---

# Reaction energies between solids at 0 K

PtF4 + CaF2 ⟶ CaPtF6   -19 ± 1.3 kcal/mol
2 SrI2 + TlI ⟶ TlSr2I5   -2 ± 1.3 kcal/mol
SnSe2 + 2 Li2Se ⟶ Li4SnSe4   -4 ± 6 kcal/mol